# Mixtures of solids and their lowest-energy products at 0 K (computed, machine-learned potential)

Li2S + Rb: no products of lower energy found
2 PuSe2 + Hg → HgSe + Pu2Se3   -28 ± 30 kJ/mol
4 P2S5 + 4 FeS → 4 FeS2 + P4S7 + P4S9   -271 ± 80 kJ/mol
InF3 + FeF3: no products of lower energy found
CsCl + WCl6: no products of lower energy found
Sb2S3 + 3 Cd → 2 Sb + 3 CdS   -316 ± 30 kJ/mol

* * *

WCl6 + ZrCl4: no products of lower energy found
3 CuO + 2 Bi → 3 Cu + Bi2O3   -106 ± 15 kJ/mol
GdBr3 + Hf: no products of lower energy found
4 AuBr3 + 3 Th → 4 Au + 3 ThBr4   -2681 ± 40 kJ/mol
Cs2S + SrS: no products of lower energy found
CeSe2 + HgSe: no products of lower energy found
Sc2Se3 + GeSe2: no products of lower energy found
TmCl3 + Au: no products of lower energy found
3 HgCl2 + 2 Tm → 3 Hg + 2 TmCl3   -1316 ± 20 kJ/mol
MgSe + Ga2Se3: no products of lower energy found

* * *

Er2S3 + W: no products of lower energy found
Er2O3 + UO3: no products of lower energy found